Crystal structures (calculated, ±0.05 eV per atom)

### Er2CuAl
Space group P4/mmm (No. 123), 4 atoms in the conventional cell
Cell: a = 3.401 Å, c = 7.290 Å
Er ×2 at 0.5000 0.5000 0.7349; neighbours 4 Cu at 2.95 Å, 4 Al at 3.08 Å, 6 Er at 3.40–3.87 Å
Al ×1 at 0.0000 0.0000 0.0000; neighbours 8 Er at 3.08 Å
Cu ×1 at 0.0000 0.0000 0.5000; neighbours 8 Er at 2.95 Å
Volume 84.3 Å³ per formula unit, formation energy -1.47 eV per formula unit

### HoTaRu2
Space group Fm-3m (No. 225), 16 atoms in the conventional cell
Cell: a = 6.471 Å
Ho ×4 at 0.5000 0.5000 0.5000; neighbours 8 Ru at 2.80 Å, 6 Ta at 3.24 Å, 12 Ho at 4.58 Å
Ta ×4 at 0.0000 0.0000 0.0000; neighbours 8 Ru at 2.80 Å, 6 Ho at 3.24 Å
Ru ×8 at 0.7500 0.2500 0.7500; neighbours 4 Ta at 2.80 Å, 4 Ho at 2.80 Å, 6 Ru at 3.24 Å
Volume 67.8 Å³ per formula unit, formation energy -1.60 eV per formula unit

### MgPt2
Space group C2/m (No. 12), 12 atoms in the conventional cell
Cell: a = 10.126 Å, b = 2.793 Å, c = 6.709 Å, β = 106.50 °
Mg ×4 at 0.0309 0.5000 0.7959; neighbours 9 Pt at 2.71–2.78 Å, 3 Mg at 2.79–2.98 Å
Pt ×4 at 0.1387 0.0000 0.5199; neighbours 4 Mg at 2.71–2.78 Å, 8 Pt at 2.73–2.85 Å
Pt ×4 at 0.1884 0.0000 0.1325; neighbours 5 Mg at 2.75–2.78 Å, 7 Pt at 2.78–2.85 Å
Volume 45.5 Å³ per formula unit, formation energy -1.55 eV per formula unit